Crystal structures (computed, ±0.03 eV/atom)

### W5SbBr15
Space group P-1 (No. 2), 84 atoms in the conventional cell
Cell: a = 9.302 Å, b = 14.864 Å, c = 18.296 Å, α = 88.52 °, β = 80.12 °, γ = 89.45 °
Sb ×2 at 0.6341 0.3716 0.9882; neighbours 3 Br at 2.51–2.54 Å
Sb ×2 at 0.3177 0.0751 0.0041; neighbours 3 Br at 2.51–2.59 Å
W ×2 at 0.9220 0.7363 0.7937; neighbours 5 Br at 2.56–2.60 Å, 4 W at 2.61–2.65 Å
W ×2 at 0.8932 0.7462 0.6518; neighbours 5 Br at 2.51–2.61 Å, 3 W at 2.60–2.65 Å
W ×2 at 0.0511 0.6195 0.6988; neighbours 5 Br at 2.55–2.64 Å, 3 W at 2.59–2.62 Å
W ×2 at 0.2090 0.7336 0.7544; neighbours 5 Br at 2.55–2.62 Å, 3 W at 2.59–2.64 Å
W ×2 at 0.0556 0.8610 0.7046; neighbours 5 Br at 2.54–2.65 Å, 3 W at 2.60 Å
W ×2 at 0.4155 0.2410 0.7527; neighbours 5 Br at 2.57–2.61 Å, 4 W at 2.63–2.64 Å
W ×2 at 0.5289 0.1561 0.6316; neighbours 5 Br at 2.52–2.63 Å, 3 W at 2.59–2.63 Å
W ×2 at 0.5263 0.3327 0.6308; neighbours 5 Br at 2.52–2.64 Å, 3 W at 2.59–2.64 Å
W ×2 at 0.2462 0.3277 0.6732; neighbours 5 Br at 2.54–2.63 Å, 3 W at 2.57–2.63 Å
W ×2 at 0.2486 0.1549 0.6761; neighbours 5 Br at 2.54–2.63 Å, 3 W at 2.57–2.63 Å
Br ×2 at 0.7682 0.6185 0.7399; neighbours 3 W at 2.59–2.61 Å
Br ×2 at 0.0734 0.6042 0.8383; neighbours 3 W at 2.60–2.62 Å
Br ×2 at 0.0814 0.8550 0.8443; neighbours 3 W at 2.60 Å
Br ×2 at 0.7723 0.8656 0.7448; neighbours 3 W at 2.59–2.61 Å
Br ×2 at 0.0229 0.6302 0.5626; neighbours 2 W at 2.55 Å
Br ×2 at 0.3277 0.6202 0.6599; neighbours 2 W at 2.55 Å
Br ×2 at 0.3322 0.8585 0.6686; neighbours 2 W at 2.54 Å
Br ×2 at 0.0292 0.8689 0.5681; neighbours 2 W at 2.55 Å
Br ×2 at 0.7486 0.7317 0.9185; neighbours 1 W at 2.56 Å
Br ×2 at 0.6731 0.7530 0.5892; neighbours 1 W at 2.51 Å
Br ×2 at 0.0273 0.4428 0.6987; neighbours 2 W at 2.63 Å
Br ×2 at 0.4197 0.7204 0.8264; neighbours 1 W at 2.55 Å
Br ×2 at 0.0357 0.0383 0.7111; neighbours 2 W at 2.63–2.65 Å
Br ×2 at 0.6969 0.2430 0.7079; neighbours 3 W at 2.60–2.63 Å
Br ×2 at 0.4041 0.4155 0.7520; neighbours 3 W at 2.59–2.64 Å
Br ×2 at 0.1327 0.2418 0.7951; neighbours 3 W at 2.61–2.62 Å
Br ×2 at 0.4157 0.0659 0.7532; neighbours 3 W at 2.60–2.63 Å
Br ×2 at 0.6294 0.2472 0.5157; neighbours 2 W at 2.53 Å
Br ×2 at 0.3560 0.4131 0.5552; neighbours 2 W at 2.54 Å
Br ×2 at 0.0832 0.2411 0.6005; neighbours 2 W at 2.55 Å
Br ×2 at 0.3608 0.0745 0.5591; neighbours 2 W at 2.54 Å
Br ×2 at 0.4571 0.2347 0.8878; neighbours 1 W at 2.57 Å
Br ×2 at 0.7237 0.0369 0.6043; neighbours 1 W at 2.52 Å
Br ×2 at 0.7123 0.4562 0.6036; neighbours 1 W at 2.52 Å
Br ×2 at 0.7160 0.4326 0.8576; neighbours 1 Sb at 2.53 Å
Br ×2 at 0.6884 0.5175 0.0473; neighbours 1 Sb at 2.54 Å
Br ×2 at 0.8765 0.2967 0.9899; neighbours 1 Sb at 2.51 Å
Br ×2 at 0.3828 0.9354 0.9229; neighbours 1 Sb at 2.59 Å
Br ×2 at 0.0843 0.0990 0.9549; neighbours 1 Sb at 2.51 Å
Br ×2 at 0.2206 0.9755 0.1166; neighbours 1 Sb at 2.54 Å
Volume 622.8 Å³ per formula unit, formation energy -0.534 eV/atom

---

### ScBr2
Space group P2_1/c (No. 14), 6 atoms in the conventional cell
Cell: a = 4.085 Å, b = 6.624 Å, c = 7.468 Å, β = 122.90 °
Sc ×2 at 0.5000 0.0000 0.0000; neighbours 6 Br at 2.76 Å
Br ×4 at 0.2408 0.3388 0.7425; neighbours 3 Sc at 2.76 Å
Volume 84.8 Å³ per formula unit, formation energy -1.660 eV/atom